## Crystal structures (computed, ±0.05 eV per atom)

### SmRh3C
Space group Pm-3m (No. 221), 5 atoms in the conventional cell
Cell: a = 4.157 Å
Sm ×1 at 0.0000 0.0000 0.0000; neighbours 12 Rh at 2.94 Å, 6 Sm at 4.16 Å
Rh ×3 at 0.0000 0.5000 0.5000; neighbours 2 C at 2.08 Å, 8 Rh at 2.94 Å, 4 Sm at 2.94 Å
C ×1 at 0.5000 0.5000 0.5000; neighbours 6 Rh at 2.08 Å
Volume 71.8 Å³ per formula unit, formation energy -2.24 eV per formula unit
Same arrangement of atoms: TmRh3B, YPt3C, LaPd3C

---

### NaH2CSO4F3
Space group P2_1/c (No. 14), 48 atoms in the conventional cell
Cell: a = 9.779 Å, b = 7.131 Å, c = 10.598 Å, β = 119.41 °
Na ×4 at 0.5310 0.0174 0.7379; neighbours 6 O at 2.28–2.56 Å
H ×4 at 0.7883 0.8964 0.3916
H ×4 at 0.2310 0.1468 0.5551
C ×4 at 0.1187 0.6403 0.3524; neighbours 3 F at 1.32 Å, 1 S at 1.84 Å
S ×4 at 0.3090 0.7428 0.9162; neighbours 3 O at 1.43–1.53 Å, 1 C at 1.84 Å
O ×4 at 0.4658 0.2044 0.1054; neighbours 1 O at 1.51 Å, 2 Na at 2.28–2.33 Å
O ×4 at 0.3808 0.6104 0.3600; neighbours 1 O at 1.51 Å, 1 S at 1.53 Å, 1 Na at 2.56 Å
O ×4 at 0.7219 0.4311 0.1598; neighbours 1 S at 1.43 Å, 1 Na at 2.41 Å
O ×4 at 0.6169 0.2627 0.9291; neighbours 1 S at 1.43 Å, 2 Na at 2.45–2.49 Å
F ×4 at 0.9542 0.3737 0.7901; neighbours 1 C at 1.32 Å
F ×4 at 0.0344 0.7560 0.8923; neighbours 1 C at 1.32 Å
F ×4 at 0.8617 0.9719 0.0896; neighbours 1 C at 1.32 Å
Volume 160.9 Å³ per formula unit, formation energy -13.40 eV per formula unit

---

### CaNi4B
Space group P6/mmm (No. 191), 12 atoms in the conventional cell
Cell: a = 5.031 Å, c = 6.816 Å
Ca ×1 at 0.0000 0.0000 0.5000; neighbours 18 Ni at 2.90–3.22 Å, 2 Ca at 3.41 Å
Ca ×1 at 0.0000 0.0000 0.0000; neighbours 12 Ni at 2.88 Å, 6 B at 2.90 Å, 2 Ca at 3.41 Å
Ni ×6 at 0.5000 0.5000 0.7947; neighbours 2 B at 2.02 Å, 7 Ni at 2.48–2.80 Å, 4 Ca at 2.88–3.22 Å
Ni ×2 at 0.3333 0.6667 0.5000; neighbours 9 Ni at 2.48–2.90 Å, 3 Ca at 2.90 Å
B ×2 at 0.6667 0.3333 0.0000; neighbours 6 Ni at 2.02 Å, 3 Ca at 2.90 Å
Volume 74.7 Å³ per formula unit, formation energy -1.58 eV per formula unit
Same arrangement of atoms: HoCo4B, LuCo4B, NdPt4B, HoNi4B

---

### Li2Ni3SnO8
Space group P4_32_12 (No. 96), 56 atoms in the conventional cell
Cell: a = 8.311 Å, c = 8.032 Å
Li ×8 at 0.5006 0.7481 0.8733; neighbours 4 O at 1.94–1.97 Å
Ni ×4 at 0.6300 0.6300 0.5000; neighbours 6 O at 1.87–1.90 Å
Ni ×8 at 0.8796 0.6258 0.7384; neighbours 6 O at 1.87–2.03 Å
Sn ×4 at 0.3724 0.6276 0.2500; neighbours 6 O at 2.05–2.08 Å
O ×8 at 0.6218 0.6460 0.2681; neighbours 2 Ni at 1.87–1.94 Å, 1 Li at 1.96 Å, 1 Sn at 2.08 Å
O ×8 at 0.4036 0.6311 0.5026; neighbours 2 Ni at 1.88–2.03 Å, 1 Li at 1.94 Å, 1 Sn at 2.05 Å
O ×8 at 0.1142 0.6424 0.7565; neighbours 3 Ni at 1.87–1.96 Å, 1 Li at 1.95 Å
O ×8 at 0.8817 0.6276 0.9721; neighbours 2 Ni at 1.88–2.03 Å, 1 Li at 1.97 Å, 1 Sn at 2.05 Å
Volume 138.7 Å³ per formula unit, formation energy -20.82 eV per formula unit
Same arrangement of atoms: Li2Cr3TiO8, Li2CoNi3O8, Li2CoFe3O8, Li2CuFe3O8

## Crystal structures (±1.2 kcal/mol per atom)

Na14Y4Nb4Si11SO48
Space group P1 (No. 1), 246 atoms in the conventional cell
Cell: a = 9.133 Å, b = 15.767 Å, c = 22.107 Å, α = 89.84 °, β = 89.95 °, γ = 89.99 °
Na: neighbours 6 to 8 O at 2.22–3.05 Å
Y: neighbours 6 to 7 O at 2.14–2.81 Å
Nb: neighbours 6 O at 1.82–2.27 Å
Si: neighbours 4 O at 1.58–1.69 Å
S: neighbours 4 O at 1.46–1.48 Å
O: neighbours 0 to 1 S at 1.46–1.48 Å, 0 to 2 Y at 2.14–2.81 Å, 0 to 3 Na at 2.22–3.05 Å, 0 to 1 Si at 1.58–1.69 Å, 0 to 1 Nb at 1.82–2.27 Å
Volume 1061.1 Å³ per formula unit, formation energy -5508 kcal/mol

---

Be12Ag
Space group I4/mmm (No. 139), 26 atoms in the conventional cell
Cell: a = 7.356 Å, c = 4.252 Å
Be ×8 at 0.2500 0.7500 0.2500; neighbours 10 Be at 2.13–2.25 Å, 2 Ag at 2.81 Å
Be ×8 at 0.3527 0.0000 0.0000; neighbours 9 Be at 2.17–2.30 Å, 1 Ag at 2.59 Å
Be ×8 at 0.7662 0.0000 0.5000; neighbours 8 Be at 2.13–2.30 Å, 2 Ag at 2.73 Å
Ag ×2 at 0.5000 0.5000 0.5000; neighbours 20 Be at 2.59–2.81 Å
Volume 115.0 Å³ per formula unit, formation energy 35 kcal/mol
Same arrangement of atoms: Be12Au

---

Cd5V3P6O25
Space group C2/c (No. 15), 156 atoms in the conventional cell
Cell: a = 16.800 Å, b = 4.695 Å, c = 24.088 Å, β = 103.07 °
V ×8 at 0.7312 0.5068 0.0870; neighbours 6 O at 1.89–2.13 Å
V ×4 at 0.0000 0.0622 0.2500; neighbours 5 O at 1.60–1.98 Å
Cd ×8 at 0.9402 0.5229 0.1173; neighbours 6 O at 2.21–2.57 Å
Cd ×8 at 0.8324 0.5236 0.2910; neighbours 6 O at 2.21–2.50 Å
Cd ×4 at 0.0000 0.0000 0.5000; neighbours 6 O at 2.25–2.41 Å
P ×8 at 0.3237 0.5108 0.6745; neighbours 4 O at 1.52–1.55 Å
P ×8 at 0.8503 0.5278 0.4971; neighbours 4 O at 1.51–1.55 Å
P ×8 at 0.9280 0.0460 0.3593; neighbours 4 O at 1.52–1.57 Å
O ×8 at 0.1834 0.6263 0.9510; neighbours 1 P at 1.55 Å, 1 V at 1.97 Å, 1 Cd at 2.44 Å
O ×8 at 0.0035 0.1434 0.0917; neighbours 1 P at 1.52 Å, 2 Cd at 2.23–2.30 Å
O ×8 at 0.3431 0.3596 0.8643; neighbours 1 P at 1.52 Å, 1 V at 2.00 Å, 1 Cd at 2.50 Å
O ×8 at 0.0950 0.8431 0.8125; neighbours 1 P at 1.54 Å, 1 V at 1.98 Å, 1 Cd at 2.57 Å
O ×8 at 0.6994 0.3875 0.2698; neighbours 1 P at 1.55 Å, 2 Cd at 2.24–2.27 Å
O ×8 at 0.7456 0.6866 0.3539; neighbours 1 P at 1.52 Å, 1 V at 2.05 Å, 1 Cd at 2.45 Å
O ×8 at 0.0646 0.7251 0.1482; neighbours 1 P at 1.53 Å, 2 Cd at 2.21–2.26 Å
O ×4 at 0.0000 0.2788 0.7500; neighbours 1 V at 1.60 Å
O ×8 at 0.9308 0.3744 0.5230; neighbours 1 P at 1.53 Å, 2 Cd at 2.25–2.29 Å
O ×8 at 0.9366 0.8007 0.8030; neighbours 1 P at 1.57 Å, 1 V at 1.95 Å, 1 Cd at 2.29 Å
O ×8 at 0.2890 0.1595 0.9577; neighbours 1 P at 1.51 Å, 1 V at 1.89 Å
O ×8 at 0.1679 0.2705 0.8623; neighbours 1 P at 1.53 Å, 1 V at 2.13 Å, 1 Cd at 2.21 Å
O ×8 at 0.6336 0.2959 0.0360; neighbours 1 P at 1.55 Å, 1 V at 2.07 Å, 1 Cd at 2.41 Å
Volume 462.7 Å³ per formula unit, formation energy -2117 kcal/mol

---

Cs2NaInCl6
Space group Fm-3m (No. 225), 40 atoms in the conventional cell
Cell: a = 10.418 Å
Cs ×8 at 0.2500 0.7500 0.7500; neighbours 12 Cl at 3.68 Å
Na ×4 at 0.0000 0.5000 0.5000; neighbours 6 Cl at 2.71 Å
In ×4 at 0.5000 0.0000 0.0000; neighbours 6 Cl at 2.50 Å
Cl ×24 at 0.7397 0.5000 0.5000; neighbours 1 In at 2.50 Å, 1 Na at 2.71 Å, 4 Cs at 3.68 Å
Volume 282.7 Å³ per formula unit, formation energy -460 kcal/mol
Same arrangement of atoms: Ba2GdSbO6, Ba2ZnOsO6, Cs2HgAsCl6, Rb2AgPrF6

---

RhAsS
Space group P2_13 (No. 198), 12 atoms in the conventional cell
Cell: a = 5.759 Å
As ×4 at 0.6159 0.3841 0.8841; neighbours 1 S at 2.29 Å, 3 Rh at 2.42 Å
Rh ×4 at 0.9971 0.0029 0.5029; neighbours 3 S at 2.40 Å, 3 As at 2.42 Å
S ×4 at 0.3867 0.6133 0.1133; neighbours 1 As at 2.29 Å, 3 Rh at 2.40 Å
Volume 47.7 Å³ per formula unit, formation energy -51 kcal/mol
Same arrangement of atoms: PdSbAs, RuSeS, RhBiTe, PdSbS

---

Ti3N4
Space group P31c (No. 159), 28 atoms in the conventional cell
Cell: a = 8.454 Å, c = 6.297 Å
Ti ×6 at 0.9150 0.4179 0.1907; neighbours 4 N at 1.89–1.93 Å
Ti ×6 at 0.7461 0.9214 0.9780; neighbours 4 N at 1.89–1.94 Å
N ×2 at 0.0000 0.0000 0.9692; neighbours 3 Ti at 1.90 Å
N ×2 at 0.6667 0.3333 0.1252; neighbours 3 Ti at 1.89 Å
N ×6 at 0.3369 0.9556 0.9612; neighbours 3 Ti at 1.89–1.93 Å
N ×6 at 0.6813 0.0114 0.2270; neighbours 3 Ti at 1.90–1.94 Å
Volume 97.4 Å³ per formula unit, formation energy -200 kcal/mol
Same arrangement of atoms: Cr3N4, Si3N4, C3N4, Ge3N4